Relaxed crystal structures (computed, ±1.2 kcal/mol per atom)

### NdPd
Space group Cmcm (No. 63), 8 atoms in the conventional cell
Cell: a = 3.819 Å, b = 10.783 Å, c = 4.545 Å
Nd ×4 at 0.0000 0.6373 0.2500
Pd ×4 at 0.0000 0.9142 0.2500
Volume 46.8 Å³ per formula unit, formation energy -39 kcal/mol

---

### NdPd3
Space group Pm-3m (No. 221), 4 atoms in the conventional cell
Cell: a = 4.112 Å
Nd ×1 at 0.0000 0.0000 0.0000
Pd ×3 at 0.5000 0.0000 0.5000
Volume 69.5 Å³ per formula unit, formation energy -80 kcal/mol
Same arrangement of atoms: EuPb3, TbSn3, NpSn3, LuTl3

---

### Nd2Ru3Pd
Space group R-3m (No. 166), 18 atoms in the conventional cell
Cell: a = 5.259 Å, c = 13.733 Å
Nd ×6 at 0.0000 0.0000 0.1210
Pd ×3 at 0.3333 0.6667 0.1667
Ru ×9 at 0.0000 0.5000 0.0000
Volume 109.6 Å³ per formula unit, formation energy -45 kcal/mol
Same arrangement of atoms: Be3Ti2Ga, Nd2Al3Ga, Er2Al3Ga, Eu2AgAl3

---

### Nd3Pd6Sb5
Space group Pmmn (No. 59), 28 atoms in the conventional cell, origin choice 2
Cell: a = 4.393 Å, b = 13.319 Å, c = 9.991 Å
Nd ×2 at 0.7500 0.7500 0.7568
Nd ×4 at 0.7500 0.0745 0.7540
Sb ×4 at 0.7500 0.8756 0.4757
Sb ×4 at 0.7500 0.0865 0.1376
Sb ×2 at 0.7500 0.7500 0.1755
Pd ×4 at 0.7500 0.9091 0.0096
Pd ×2 at 0.2500 0.7500 0.0182
Pd ×4 at 0.7500 0.0676 0.3960
Pd ×2 at 0.2500 0.7500 0.4749
Volume 292.3 Å³ per formula unit, formation energy -331 kcal/mol